# Crystal structure (calculated, machine-learned potential, ±4 kJ/mol per atom)

CrThO7
Space group P2_1 (No. 4), 18 atoms in the conventional cell
Cell: a = 7.239 Å, b = 6.277 Å, c = 7.960 Å, β = 115.52 °
Th ×2; neighbours 8 O at 2.32–2.40 Å
Cr ×2; neighbours 4 O at 1.64 Å
O ×2; neighbours 1 O at 1.52 Å, 2 Th at 2.32 Å
O ×2; neighbours 1 O at 1.52 Å, 2 Th at 2.32 Å
O ×2; neighbours 1 Cr at 1.65 Å, 1 Th at 2.40 Å
O ×2; neighbours 1 Cr at 1.65 Å, 1 Th at 2.40 Å
O ×2; neighbours 1 Cr at 1.64 Å, 1 Th at 2.38 Å
O ×2; neighbours 1 Cr at 1.64 Å, 1 Th at 2.39 Å
O ×2
Volume 163.2 Å³ per formula unit, formation energy -1499 kJ/mol